Polymorphs of MgZn2Mn4S8 (computed, from a machine-learned potential, ±10 kJ/mol)

a) P1, 289.4 Å³ per formula unit, energy above the lowest 20.5 kJ/mol; a = 7.005 Å, b = 7.120 Å, c = 7.615 Å, α = 117.2 °, β = 117.2 °, γ = 90.2 °
   Mg: 4 S at 2.36–2.44 Å
   Mn: 5 to 6 S at 2.34–3.05 Å
   Zn: 4 S at 2.29–2.46 Å
   S: 1 Zn at 2.29–2.46 Å, 0 to 1 Mg at 2.36–2.44 Å, 2 to 3 Mn at 2.34–3.05 Å
b) R-3m, 274.9 Å³ per formula unit, energy above the lowest 0.0 kJ/mol; a = 7.154 Å, c = 18.607 Å
   Mg: 6 S at 2.58 Å
   Mn: 6 S at 2.40–2.59 Å
   Zn: 4 S at 2.26–2.40 Å
   S: 1 Zn at 2.26–2.40 Å, 3 Mn at 2.40–2.59 Å, 0 to 1 Mg at 2.58 Å
c) P1, 287.9 Å³ per formula unit, energy above the lowest 0.8 kJ/mol; a = 7.034 Å, b = 7.113 Å, c = 7.569 Å, α = 117.3 °, β = 117.2 °, γ = 90.3 °
   Mg: 5 S at 2.42–2.58 Å
   Mn: 4 to 6 S at 2.34–3.07 Å, 0 to 1 Mn at 2.79 Å
   Zn: 4 S at 2.28–2.49 Å
   S: 1 Zn at 2.28–2.49 Å, 2 to 3 Mn at 2.34–3.07 Å, 0 to 1 Mg at 2.42–2.58 Å